Crystal structures (computed, ±0.9 kcal/mol per atom)

### MgVMoO5
Space group P1 (No. 1), 8 atoms in the conventional cell
Cell: a = 4.005 Å, b = 5.004 Å, c = 5.038 Å, α = 76.21 °, β = 68.10 °, γ = 70.36 °
Mg ×1 at 0.7433 0.5461 0.8352; neighbours 6 O at 1.92–2.28 Å
V ×1 at 0.5004 0.1979 0.5753; neighbours 6 O at 1.80–2.16 Å, 1 Mo at 2.55 Å
Mo ×1 at 0.3377 0.8488 0.3811; neighbours 6 O at 1.77–2.08 Å, 1 V at 2.55 Å
O ×1 at 0.2760 0.5687 0.7432; neighbours 1 V at 2.01 Å, 1 Mo at 2.01 Å, 2 Mg at 2.04 Å
O ×1 at 0.0151 0.1792 0.6138; neighbours 2 V at 1.91–2.11 Å, 1 Mo at 2.03 Å, 1 Mg at 2.13 Å
O ×1 at 0.4375 0.9755 0.0079; neighbours 1 Mo at 1.77 Å, 1 V at 2.16 Å, 1 Mg at 2.28 Å
O ×1 at 0.5832 0.4443 0.2474; neighbours 1 V at 1.80 Å, 1 Mg at 1.92 Å, 1 Mo at 2.08 Å
O ×1 at 0.8105 0.8269 0.4462; neighbours 1 V at 1.96 Å, 2 Mo at 2.00–2.05 Å, 1 Mg at 2.11 Å
Volume 87.5 Å³ per formula unit, formation energy -439 kcal/mol

### CuPrEuFeO6
Space group P-1 (No. 2), 40 atoms in the conventional cell
Cell: a = 7.421 Å, b = 7.912 Å, c = 7.913 Å, α = 95.90 °, β = 90.31 °, γ = 90.31 °
Pr ×2 at 0.2473 0.2802 0.7003; neighbours 9 O at 2.35–3.12 Å
Pr ×2 at 0.7474 0.2021 0.2796; neighbours 9 O at 2.34–3.12 Å
Eu ×2 at 0.2486 0.7832 0.1998; neighbours 9 O at 2.32–3.11 Å
Eu ×2 at 0.7485 0.6978 0.7835; neighbours 9 O at 2.34–3.11 Å
Fe ×1 at 0.5000 0.5000 0.0000; neighbours 6 O at 1.84–2.13 Å
Fe ×1 at 0.5000 0.0000 0.5000; neighbours 6 O at 1.83–2.16 Å
Fe ×1 at 0.0000 0.0000 0.0000; neighbours 6 O at 1.84–2.14 Å
Fe ×1 at 0.0000 0.5000 0.5000; neighbours 6 O at 1.84–2.15 Å
Cu ×1 at 0.0000 0.0000 0.5000; neighbours 6 O at 1.97–2.30 Å
Cu ×1 at 0.0000 0.5000 0.0000; neighbours 6 O at 1.96–2.27 Å
Cu ×1 at 0.5000 0.5000 0.5000; neighbours 6 O at 1.97–2.29 Å
Cu ×1 at 0.5000 0.0000 0.0000; neighbours 6 O at 1.97–2.29 Å
O ×2 at 0.4535 0.7546 0.9461; neighbours 1 Cu at 1.97 Å, 1 Fe at 2.13 Å, 1 Pr at 2.37 Å, 2 Eu at 2.52–2.56 Å
O ×2 at 0.5507 0.7444 0.5616; neighbours 1 Cu at 1.98 Å, 1 Fe at 2.16 Å, 1 Eu at 2.34 Å, 2 Pr at 2.56 Å
O ×2 at 0.0434 0.7726 0.9436; neighbours 1 Fe at 1.84 Å, 1 Cu at 2.27 Å, 1 Pr at 2.38 Å, 2 Eu at 2.52–2.56 Å
O ×2 at 0.9537 0.7255 0.5641; neighbours 1 Fe at 1.84 Å, 1 Cu at 2.30 Å, 1 Eu at 2.34 Å, 2 Pr at 2.56 Å
O ×2 at 0.5473 0.4400 0.7734; neighbours 1 Fe at 1.84 Å, 1 Cu at 2.29 Å, 2 Eu at 2.36–2.52 Å, 1 Pr at 2.59 Å
O ×2 at 0.9485 0.4408 0.7549; neighbours 1 Cu at 1.98 Å, 1 Fe at 2.15 Å, 2 Eu at 2.35–2.52 Å, 1 Pr at 2.58 Å
O ×2 at 0.4578 0.0604 0.7263; neighbours 1 Fe at 1.83 Å, 1 Cu at 2.29 Å, 2 Pr at 2.37–2.56 Å, 1 Eu at 2.54 Å
O ×2 at 0.0457 0.0563 0.7448; neighbours 1 Cu at 1.97 Å, 1 Fe at 2.14 Å, 2 Pr at 2.37–2.56 Å, 1 Eu at 2.55 Å
O ×2 at 0.7453 0.5583 0.0336; neighbours 1 Fe at 1.89 Å, 1 Cu at 1.96 Å, 1 Pr at 2.35 Å, 2 Eu at 2.36–3.11 Å
O ×2 at 0.7546 0.9654 0.9387; neighbours 1 Fe at 1.89 Å, 1 Cu at 1.97 Å, 2 Eu at 2.34–2.37 Å, 1 Pr at 3.12 Å
O ×2 at 0.7553 0.4662 0.4416; neighbours 1 Fe at 1.88 Å, 1 Cu at 1.97 Å, 2 Pr at 2.34–2.40 Å, 1 Eu at 3.11 Å
O ×2 at 0.7448 0.0613 0.5347; neighbours 1 Fe at 1.89 Å, 1 Cu at 1.97 Å, 1 Eu at 2.32 Å, 2 Pr at 2.40–3.12 Å
Volume 115.5 Å³ per formula unit, formation energy -562 kcal/mol

### K2LiNbO4
Space group P1 (No. 1), 32 atoms in the conventional cell
Cell: a = 6.096 Å, b = 8.420 Å, c = 10.474 Å, α = 87.84 °, β = 81.07 °, γ = 89.14 °
K ×1 at 0.6694 0.8177 0.1177; neighbours 6 O at 2.54–3.09 Å
K ×1 at 0.2934 0.4921 0.2942; neighbours 7 O at 2.61–3.05 Å
K ×1 at 0.1276 0.7361 0.5685; neighbours 8 O at 2.66–3.24 Å
K ×1 at 0.2511 0.0161 0.2479; neighbours 6 O at 2.61–3.46 Å
K ×1 at 0.8305 0.0471 0.8002; neighbours 8 O at 2.57–3.43 Å
K ×1 at 0.8550 0.2081 0.4239; neighbours 8 O at 2.58–3.51 Å
K ×1 at 0.7594 0.4552 0.6739; neighbours 7 O at 2.56–3.11 Å
K ×1 at 0.3195 0.2485 0.9167; neighbours 7 O at 2.74–3.51 Å
Li ×1 at 0.7009 0.5375 0.9385; neighbours 4 O at 1.92–2.05 Å
Li ×1 at 0.8881 0.5373 0.2187; neighbours 4 O at 1.93–2.37 Å
Li ×1 at 0.5969 0.7425 0.7918; neighbours 4 O at 1.84–2.16 Å
Li ×1 at 0.4051 0.9647 0.6923; neighbours 4 O at 1.96–2.08 Å
Nb ×1 at 0.7815 0.2868 0.0794; neighbours 4 O at 1.84–1.87 Å
Nb ×1 at 0.3219 0.2268 0.5599; neighbours 4 O at 1.82–1.88 Å
Nb ×1 at 0.6778 0.7626 0.4368; neighbours 4 O at 1.80–1.91 Å
Nb ×1 at 0.1727 0.7020 0.9244; neighbours 4 O at 1.82–1.91 Å
O ×1 at 0.6043 0.1127 0.0747; neighbours 1 Nb at 1.84 Å, 4 K at 2.54–3.06 Å
O ×1 at 0.6502 0.4840 0.1208; neighbours 1 Nb at 1.87 Å, 2 Li at 1.92–1.97 Å, 2 K at 2.61–2.81 Å
O ×1 at 0.4362 0.2213 0.3886; neighbours 1 Nb at 1.82 Å, 4 K at 2.64–3.51 Å
O ×1 at 0.4308 0.7667 0.3578; neighbours 1 Nb at 1.83 Å, 4 K at 2.61–2.73 Å
O ×1 at 0.1699 0.4151 0.5833; neighbours 1 Nb at 1.83 Å, 4 K at 2.56–3.29 Å
O ×1 at 0.1494 0.0482 0.6089; neighbours 1 Nb at 1.86 Å, 1 Li at 2.01 Å, 3 K at 2.57–3.10 Å
O ×1 at 0.0159 0.2762 0.1718; neighbours 1 Nb at 1.84 Å, 1 Li at 2.37 Å, 4 K at 2.71–3.02 Å
O ×1 at 0.0932 0.6858 0.0990; neighbours 1 Nb at 1.82 Å, 1 Li at 2.04 Å, 3 K at 2.78–3.46 Å
O ×1 at 0.8837 0.3320 0.9068; neighbours 1 Nb at 1.85 Å, 1 Li at 2.05 Å, 4 K at 2.73–3.51 Å
O ×1 at 0.8992 0.7053 0.8559; neighbours 1 Nb at 1.91 Å, 2 Li at 1.96–2.07 Å, 4 K at 2.95–3.12 Å
O ×1 at 0.8619 0.9151 0.3589; neighbours 1 Nb at 1.80 Å, 4 K at 2.58–3.24 Å
O ×1 at 0.8237 0.5689 0.4026; neighbours 1 Nb at 1.87 Å, 1 Li at 1.93 Å, 4 K at 2.93–3.11 Å
O ×1 at 0.5449 0.1900 0.6633; neighbours 1 Nb at 1.88 Å, 1 Li at 2.08 Å, 4 K at 2.62–2.90 Å
O ×1 at 0.6017 0.7910 0.6182; neighbours 2 Li at 1.84–1.98 Å, 1 Nb at 1.91 Å, 4 K at 3.04–3.38 Å
O ×1 at 0.4121 0.5653 0.8712; neighbours 1 Nb at 1.87 Å, 2 Li at 1.96–2.00 Å, 2 K at 2.74–2.89 Å
O ×1 at 0.3208 0.8898 0.8719; neighbours 1 Nb at 1.85 Å, 2 Li at 1.96–2.16 Å, 3 K at 3.07–3.43 Å
Volume 132.7 Å³ per formula unit, formation energy -441 kcal/mol

### ThS2O8
Space group Pbca (No. 61), 88 atoms in the conventional cell
Cell: a = 9.070 Å, b = 13.601 Å, c = 9.520 Å
Th ×8 at 0.7796 0.3965 0.5356; neighbours 8 O at 2.35–2.45 Å
S ×8 at 0.9955 0.4407 0.2233; neighbours 4 O at 1.46 Å
S ×8 at 0.8192 0.6558 0.3963; neighbours 4 O at 1.47 Å
O ×8 at 0.8926 0.3797 0.3034; neighbours 1 S at 1.46 Å, 1 Th at 2.45 Å
O ×8 at 0.9176 0.5176 0.1452; neighbours 1 S at 1.46 Å, 1 Th at 2.38 Å
O ×8 at 0.0787 0.3796 0.1242; neighbours 1 S at 1.47 Å, 1 Th at 2.38 Å
O ×8 at 0.0985 0.4872 0.3227; neighbours 1 S at 1.47 Å, 1 Th at 2.35 Å
O ×8 at 0.7709 0.5549 0.4251; neighbours 1 S at 1.47 Å, 1 Th at 2.40 Å
O ×8 at 0.7460 0.7241 0.4926; neighbours 1 S at 1.47 Å, 1 Th at 2.39 Å
O ×8 at 0.7788 0.6816 0.2514; neighbours 1 S at 1.47 Å, 1 Th at 2.37 Å
O ×8 at 0.9795 0.6631 0.4149; neighbours 1 S at 1.47 Å, 1 Th at 2.38 Å
Volume 146.8 Å³ per formula unit, formation energy -598 kcal/mol

### Ag2TeO4
Space group P-1 (No. 2), 14 atoms in the conventional cell
Cell: a = 6.213 Å, b = 6.224 Å, c = 7.231 Å, α = 102.24 °, β = 103.07 °, γ = 119.37 °
Ag ×2 at 0.8127 0.1985 0.2484; neighbours 6 O at 2.33–2.74 Å
Ag ×2 at 0.4435 0.5581 0.2491; neighbours 6 O at 2.33–2.71 Å
Te ×2 at 0.8718 0.1219 0.7475; neighbours 4 O at 1.82 Å
O ×2 at 0.8448 0.3053 0.5883; neighbours 1 Te at 1.82 Å, 3 Ag at 2.34–2.71 Å
O ×2 at 0.2166 0.2607 0.9074; neighbours 1 Te at 1.82 Å, 3 Ag at 2.33–2.74 Å
O ×2 at 0.7432 0.7813 0.5923; neighbours 1 Te at 1.82 Å, 3 Ag at 2.34–2.67 Å
O ×2 at 0.6851 0.1427 0.9037; neighbours 1 Te at 1.82 Å, 3 Ag at 2.33–2.69 Å
Volume 109.8 Å³ per formula unit, formation energy -99 kcal/mol

### SmMnSe2ClO6
Space group P-1 (No. 2), 22 atoms in the conventional cell
Cell: a = 6.990 Å, b = 7.187 Å, c = 8.005 Å, α = 86.64 °, β = 71.46 °, γ = 64.24 °
Sm ×2 at 0.8185 0.8303 0.5330; neighbours 8 O at 2.34–2.63 Å, 1 Cl at 2.92 Å
Mn ×2 at 0.1976 0.0946 0.9778; neighbours 4 O at 2.14–2.28 Å, 2 Cl at 2.64 Å
Se ×2 at 0.8191 0.4756 0.8203; neighbours 3 O at 1.70 Å
Se ×2 at 0.7025 0.2631 0.3192; neighbours 3 O at 1.69 Å
Cl ×2 at 0.4358 0.8497 0.1688; neighbours 2 Mn at 2.64 Å, 1 Sm at 2.92 Å
O ×2 at 0.1250 0.3156 0.1847; neighbours 1 Se at 1.70 Å, 1 Mn at 2.14 Å, 1 Sm at 2.51 Å
O ×2 at 0.1877 0.5215 0.3900; neighbours 1 Se at 1.70 Å, 2 Sm at 2.52–2.58 Å
O ×2 at 0.4466 0.8767 0.6127; neighbours 1 Se at 1.70 Å, 2 Sm at 2.34–2.63 Å
O ×2 at 0.0924 0.8922 0.5988; neighbours 1 Se at 1.69 Å, 2 Sm at 2.36–2.43 Å
O ×2 at 0.1737 0.8261 0.8981; neighbours 1 Se at 1.70 Å, 2 Mn at 2.16–2.28 Å
O ×2 at 0.0814 0.2762 0.7773; neighbours 1 Se at 1.70 Å, 1 Mn at 2.14 Å, 1 Sm at 2.43 Å
Volume 170.9 Å³ per formula unit, formation energy -491 kcal/mol

### Sr2MnTeO6
Space group P2_1/c (No. 14), 20 atoms in the conventional cell
Cell: a = 5.671 Å, b = 5.656 Å, c = 9.793 Å, β = 125.28 °
Sr ×4 at 0.2459 0.5229 0.2500; neighbours 12 O at 2.53–3.26 Å
Mn ×2 at 0.5000 0.5000 0.0000; neighbours 6 O at 2.14 Å
Te ×2 at 0.0000 0.0000 0.0000; neighbours 6 O at 1.92 Å
O ×4 at 0.7680 0.7915 0.0309; neighbours 1 Te at 1.92 Å, 1 Mn at 2.14 Å, 4 Sr at 2.55–3.24 Å
O ×4 at 0.2956 0.9903 0.2357; neighbours 1 Te at 1.92 Å, 1 Mn at 2.14 Å, 4 Sr at 2.53–3.16 Å
O ×4 at 0.8262 0.2654 0.0318; neighbours 1 Te at 1.92 Å, 1 Mn at 2.15 Å, 4 Sr at 2.55–3.26 Å
Volume 128.2 Å³ per formula unit, formation energy -563 kcal/mol

### Na2Te
Space group Fm-3m (No. 225), 12 atoms in the conventional cell
Cell: a = 7.233 Å
Na ×8 at 0.2500 0.2500 0.2500; neighbours 4 Te at 3.13 Å, 6 Na at 3.62 Å
Te ×4 at 0.5000 0.0000 0.0000; neighbours 8 Na at 3.13 Å
Volume 94.6 Å³ per formula unit, formation energy -77 kcal/mol
Same arrangement of atoms: PtAl2, AuAl2, Rb2Pd, Ca2Sn

* * *

Crystal structures (±0.05 eV/atom)

Pd5TlAs
Space group P4/mmm (No. 123), 7 atoms in the conventional cell
Cell: a = 3.990 Å, c = 7.034 Å
Tl ×1 at 0.5000 0.5000 0.0000; neighbours 12 Pd at 2.82–2.86 Å
As ×1 at 0.0000 0.0000 0.5000; neighbours 8 Pd at 2.47 Å
Pd ×1 at 0.0000 0.0000 0.0000; neighbours 4 Tl at 2.82 Å, 8 Pd at 2.86 Å
Pd ×4 at 0.0000 0.5000 0.2920; neighbours 2 As at 2.47 Å, 7 Pd at 2.82–2.93 Å, 2 Tl at 2.86 Å
Volume 112.0 Å³ per formula unit, formation energy -0.435 eV/atom

CaSm4V4O12
Space group P1 (No. 1), 21 atoms in the conventional cell
Cell: a = 5.744 Å, b = 6.040 Å, c = 7.534 Å, α = 88.78 °, β = 88.48 °, γ = 82.61 °
Ca ×1 at 0.1159 0.6977 0.3260; neighbours 7 O at 2.16–3.13 Å
Sm ×1 at 0.9685 0.5648 0.7528; neighbours 8 O at 2.30–3.19 Å
Sm ×1 at 0.8597 0.3728 0.2130; neighbours 8 O at 2.20–3.27 Å
Sm ×1 at 0.5434 0.9299 0.2549; neighbours 8 O at 2.30–2.73 Å
Sm ×1 at 0.4950 0.0716 0.7484; neighbours 8 O at 2.35–2.68 Å
V ×1 at 0.0294 0.0796 0.5293; neighbours 5 O at 2.01–2.16 Å
V ×1 at 0.5098 0.5025 0.5150; neighbours 6 O at 1.91–2.15 Å
V ×1 at 0.0250 0.9902 0.9889; neighbours 6 O at 1.93–2.19 Å
V ×1 at 0.4331 0.4874 0.9907; neighbours 5 O at 2.00–2.26 Å
O ×1 at 0.6881 0.1863 0.4547; neighbours 2 V at 2.07–2.10 Å, 3 Sm at 2.38–2.57 Å
O ×1 at 0.3316 0.8366 0.5410; neighbours 2 V at 2.13–2.15 Å, 1 Ca at 2.30 Å, 3 Sm at 2.42–3.19 Å
O ×1 at 0.2150 0.3557 0.5462; neighbours 2 V at 2.02–2.10 Å, 3 Sm at 2.35–3.27 Å, 1 Ca at 2.64 Å
O ×1 at 0.7884 0.6543 0.4609; neighbours 1 V at 1.97 Å, 1 Ca at 2.16 Å, 3 Sm at 2.48–2.56 Å
O ×1 at 0.1688 0.2918 0.9324; neighbours 2 V at 2.10–2.13 Å, 3 Sm at 2.32–2.74 Å
O ×1 at 0.8748 0.7121 0.0741; neighbours 1 V at 2.07 Å, 3 Sm at 2.29–2.62 Å, 1 Ca at 2.37 Å
O ×1 at 0.6724 0.1663 0.0421; neighbours 2 V at 2.19–2.26 Å, 3 Sm at 2.20–2.57 Å
O ×1 at 0.3299 0.8200 0.9559; neighbours 2 V at 1.93–2.03 Å, 3 Sm at 2.42–3.18 Å, 1 Ca at 3.13 Å
O ×1 at 0.1125 0.0521 0.2487; neighbours 2 V at 2.09–2.16 Å, 1 Ca at 2.20 Å, 2 Sm at 2.28–2.49 Å
O ×1 at 0.9001 0.9524 0.7541; neighbours 2 V at 1.96–2.01 Å, 2 Sm at 2.32–2.35 Å
O ×1 at 0.6028 0.4486 0.7554; neighbours 2 V at 1.91–2.00 Å, 2 Sm at 2.30–2.44 Å
O ×1 at 0.4667 0.5462 0.2490; neighbours 2 V at 2.00–2.03 Å, 1 Ca at 2.17 Å, 2 Sm at 2.37–2.42 Å
Volume 259.1 Å³ per formula unit, formation energy -2.930 eV/atom